## Relaxed crystal structures (computed, ±0.03 eV per atom)

### Co5Mn2O12
Space group P1 (No. 1), 19 atoms in the conventional cell
Cell: a = 4.830 Å, b = 4.834 Å, c = 9.568 Å, α = 86.63 °, β = 77.30 °, γ = 60.67 °
Mn ×1 at 0.7397 0.4633 0.4992; neighbours 6 O at 1.84–1.92 Å
Mn ×1 at 0.2775 0.5010 0.9955; neighbours 6 O at 1.85–1.96 Å
Co ×1 at 0.9497 0.1694 0.9991; neighbours 6 O at 1.87–1.96 Å
Co ×1 at 0.9421 0.6089 0.7209; neighbours 5 O at 1.78–2.07 Å
Co ×1 at 0.4304 0.5385 0.2715; neighbours 6 O at 1.81–2.38 Å
Co ×1 at 0.6083 0.8412 0.0075; neighbours 6 O at 1.88–1.94 Å
Co ×1 at 0.4013 0.1368 0.4986; neighbours 6 O at 1.84–1.89 Å
O ×1 at 0.0128 0.2121 0.6190; neighbours 2 Co at 1.85–2.04 Å, 1 Mn at 1.86 Å
O ×1 at 0.7336 0.1805 0.3805; neighbours 1 Mn at 1.84 Å, 2 Co at 1.84–2.05 Å
O ×1 at 0.8926 0.5110 0.1068; neighbours 3 Co at 1.87–2.38 Å, 1 Mn at 1.91 Å
O ×1 at 0.6791 0.4988 0.8944; neighbours 3 Co at 1.88–2.07 Å, 1 Mn at 1.96 Å
O ×1 at 0.6595 0.8230 0.6110; neighbours 2 Co at 1.78–1.89 Å, 1 Mn at 1.92 Å
O ×1 at 0.4743 0.7891 0.3890; neighbours 2 Co at 1.81–1.87 Å, 1 Mn at 1.91 Å
O ×1 at 0.5549 0.2077 0.1084; neighbours 3 Co at 1.89–2.07 Å, 1 Mn at 1.89 Å
O ×1 at 0.3351 0.1523 0.8974; neighbours 1 Mn at 1.85 Å, 2 Co at 1.87–1.90 Å
O ×1 at 0.3752 0.4493 0.6123; neighbours 2 Co at 1.85–1.90 Å, 1 Mn at 1.88 Å
O ×1 at 0.1321 0.4228 0.3878; neighbours 2 Co at 1.84–1.91 Å, 1 Mn at 1.88 Å
O ×1 at 0.2302 0.8376 0.1107; neighbours 3 Co at 1.88–2.10 Å, 1 Mn at 1.91 Å
O ×1 at 0.9929 0.8138 0.8902; neighbours 1 Mn at 1.89 Å, 3 Co at 1.89–2.07 Å
Volume 189.7 Å³ per formula unit, formation energy −23.97 eV per formula unit

### CoMn3O8
Space group P6_3mc (No. 186), 24 atoms in the conventional cell
Cell: a = 5.630 Å, c = 8.501 Å
Mn ×6 at 0.1674 0.8326 0.2093; neighbours 6 O at 1.88–1.90 Å, 2 Mn at 2.80 Å
Co ×2 at 0.3333 0.6667 0.4863; neighbours 6 O at 1.87 Å
O ×6 at 0.1686 0.8314 0.6003; neighbours 1 Co at 1.88 Å, 2 Mn at 1.88 Å
O ×6 at 0.0424 0.5212 0.3425; neighbours 1 Co at 1.87 Å, 2 Mn at 1.90 Å
O ×2 at 0.3333 0.6667 0.0952; neighbours 3 Mn at 1.89 Å
O ×2 at 0.0000 0.0000 0.3203; neighbours 3 Mn at 1.89 Å
Volume 116.7 Å³ per formula unit, formation energy −18.77 eV per formula unit
Same arrangement of atoms: Mn3VO8, Mn3CrO8, Mn3TiO8, Mn3FeO8

### Co3MnO8
Space group C2/m (No. 12), 24 atoms in the conventional cell
Cell: a = 4.862 Å, b = 2.820 Å, c = 17.622 Å, β = 90.38 °
Mn ×2 at 0.0000 0.0000 0.0000; neighbours 6 O at 1.89 Å, 4 Mn at 2.81 Å
Co ×4 at 0.4983 0.0000 0.2535; neighbours 6 O at 1.87 Å
Co ×2 at 0.0000 0.0000 0.5000; neighbours 6 O at 1.87 Å
O ×4 at 0.1635 0.0000 0.2007; neighbours 3 Co at 1.87 Å
O ×4 at 0.6676 0.0000 0.0549; neighbours 3 Mn at 1.89 Å
O ×4 at 0.1669 0.0000 0.6940; neighbours 3 Co at 1.87 Å
O ×4 at 0.3322 0.0000 0.4474; neighbours 3 Co at 1.87 Å
Volume 120.8 Å³ per formula unit, formation energy −13.31 eV per formula unit